Crystal structures (calculated, ±0.03 eV per atom)

### Cr5O12
Space group Pbcn (No. 60), 68 atoms in the conventional cell
Cell: a = 11.992 Å, b = 8.179 Å, c = 8.142 Å
Cr ×8; neighbours 6 O at 1.94–2.00 Å
Cr ×8; neighbours 4 O at 1.56–1.77 Å
Cr ×4; neighbours 4 O at 1.64–1.66 Å
O ×8; neighbours 1 Cr at 1.56 Å
O ×8; neighbours 2 Cr at 1.66–1.94 Å
O ×8; neighbours 2 Cr at 1.64–1.98 Å
O ×8; neighbours 2 Cr at 1.67–1.95 Å
O ×8; neighbours 3 Cr at 1.77–2.00 Å
O ×8; neighbours 2 Cr at 1.66–1.94 Å
Volume 199.6 Å³ per formula unit, formation energy -30.77 eV per formula unit

### Na3VMo3O21
Space group P-1 (No. 2), 56 atoms in the conventional cell
Cell: a = 9.166 Å, b = 9.883 Å, c = 10.388 Å, α = 66.34 °, β = 73.03 °, γ = 73.09 °
Na ×2; neighbours 5 O at 2.27–2.49 Å
Na ×2; neighbours 6 O at 2.29–2.66 Å
Na ×2; neighbours 8 O at 2.27–2.83 Å
V ×2; neighbours 4 O at 1.67–1.76 Å
Mo ×2; neighbours 6 O at 1.73–2.35 Å
Mo ×2; neighbours 6 O at 1.69–2.39 Å
Mo ×2; neighbours 6 O at 1.71–2.36 Å
O ×2; neighbours 1 Mo at 1.73 Å, 2 Na at 2.44–2.83 Å
O ×2; neighbours 1 Mo at 1.74 Å, 2 Na at 2.27–2.34 Å
O ×2; neighbours 2 Mo at 1.90–1.92 Å
O ×2; neighbours 2 Mo at 1.86–1.93 Å
O ×2; neighbours 1 V at 1.74 Å, 2 Mo at 2.26–2.39 Å
O ×2; neighbours 1 V at 1.74 Å, 2 Mo at 2.35 Å, 1 Na at 2.57 Å
O ×2; neighbours 1 Mo at 1.69 Å
O ×2; neighbours 1 Mo at 1.74 Å, 2 Na at 2.30–2.44 Å
O ×2; neighbours 2 Mo at 1.91–1.93 Å, 1 Na at 2.43 Å
O ×2; neighbours 1 V at 1.76 Å, 2 Mo at 2.22–2.26 Å
O ×2; neighbours 1 Mo at 1.71 Å, 1 Na at 2.27 Å
O ×2; neighbours 1 Mo at 1.71 Å, 1 Na at 2.29 Å
O ×2; neighbours 1 V at 1.67 Å, 2 Na at 2.36 Å
O ×2; neighbours 1 O at 1.21 Å
O ×2; neighbours 1 O at 1.20 Å, 1 Na at 2.66 Å
O ×2; neighbours 2 O at 1.25–1.28 Å
O ×2; neighbours 1 O at 1.21 Å, 1 Na at 2.76 Å
O ×2; neighbours 1 O at 1.20 Å, 2 Na at 2.49–2.77 Å
O ×2; neighbours 1 O at 1.20 Å
O ×2; neighbours 1 O at 1.25 Å, 1 Na at 2.71 Å
O ×2; neighbours 1 O at 1.28 Å, 2 Na at 2.49–2.61 Å
Volume 404.0 Å³ per formula unit, formation energy -40.90 eV per formula unit

### La2Ti2SiS5O24
Space group P1 (No. 1), 102 atoms in the conventional cell
Cell: a = 8.572 Å, b = 8.779 Å, c = 22.595 Å, α = 89.98 °, β = 89.08 °, γ = 61.27 °
La: neighbours 6 to 8 O at 2.17–3.41 Å
Ti: neighbours 6 O at 1.74–2.31 Å
Si: neighbours 4 O at 1.57–1.67 Å
S: neighbours 4 O at 1.44–1.50 Å
O: neighbours 0 to 1 S at 1.44–1.50 Å, 0 to 2 La at 2.17–3.41 Å, 0 to 1 Ti at 1.74–2.31 Å, 0 to 1 Si at 1.57–1.67 Å
Volume 497.0 Å³ per formula unit, formation energy -80.16 eV per formula unit